## Crystal structures (calculated, machine-learned potential, ±0.03 eV/atom)

CdGa4As4Se
Space group R3m (No. 160), 30 atoms in the conventional cell
Cell: a = 4.024 Å, c = 50.164 Å
Cd ×3 at 0.6667 0.3333 0.3310
Ga ×3 at 0.3333 0.6667 0.2640
Ga ×3 at 0.0000 0.0000 0.1992
Ga ×3 at 0.6667 0.3333 0.1343
Ga ×3 at 0.3333 0.6667 0.0698
As ×3 at 0.6667 0.3333 0.2799
As ×3 at 0.3333 0.6667 0.2150
As ×3 at 0.0000 0.0000 0.1501
As ×3 at 0.6667 0.3333 0.0853
Se ×3 at 0.3333 0.6667 0.0216
Volume 234.5 Å³ per formula unit, formation energy -0.497 eV/atom
Same arrangement of atoms: CdGa4As4S

---

Cu3AsSe4
Space group I-42m (No. 121), 16 atoms in the conventional cell
Cell: a = 5.550 Å, c = 10.921 Å
Cu ×4 at 0.5000 0.0000 0.2500
Cu ×2 at 0.0000 0.0000 0.5000
As ×2 at 0.5000 0.5000 0.5000
Se ×8 at 0.2460 0.7540 0.1267
Volume 168.2 Å³ per formula unit, formation energy -0.235 eV/atom
Same arrangement of atoms: Li3SbS4

---

## Lowest-energy products of mixtures of solids, 0 K

As2Se3 + PtSe2: no products of lower energy found

LiF + Zr: no products of lower energy found

IrSe2 + Tb2Se3: no products of lower energy found

---

As2Se3 + 6 K ⟶ 2 As + 3 K2Se   -1044 ± 40 kJ/mol
Sc2Se3 + Nd2Se3: no products of lower energy found